Lowest-energy products of mixtures of solids, 0 K (computed)

HgBr2 + PaBr5: no products of lower energy found
2 FeS + W ⟶ 2 Fe + WS2   -0.83 ± 0.17 eV
ScF3 + Ti: no products of lower energy found

* * *

Bond lengths by coordination number

bond      neighbours  average length, median (Å)  average length, middle 80% (Å)  crystals  example
Hg(I)–Br  6           2.91                        2.81–2.95                       14        K2HgAlBr6

* * *

HgC2N2S2 polymorphs (±1.1 kcal/mol)

A) C2/m, 135.6 Å³ per formula unit, energy above the lowest 0.0 kcal/mol; a = 10.869 Å, b = 3.974 Å, c = 6.314 Å, β = 95.8 °
   Hg (0.500, 0.500, 0.500): 2 S at 2.39 Å, 4 N at 2.75 Å
   C (0.736, 0.000, 0.277): 1 N at 1.17 Å, 1 S at 1.67 Å
   S (0.871, 0.000, 0.171): 1 C at 1.67 Å, 1 Hg at 2.39 Å
   N (0.640, 0.000, 0.345): 1 C at 1.17 Å, 2 Hg at 2.75 Å
B) C2/m, 136.0 Å³ per formula unit, energy above the lowest 0.0 kcal/mol; a = 10.861 Å, b = 3.980 Å, c = 6.330 Å, β = 96.4 °
   Hg (0.000, 0.000, 0.500): 2 S at 2.39 Å, 4 N at 2.75 Å
   C (0.735, 0.000, 0.276): 1 N at 1.17 Å, 1 S at 1.67 Å
   S (0.869, 0.000, 0.171): 1 C at 1.67 Å, 1 Hg at 2.39 Å
   N (0.640, 0.000, 0.344): 1 C at 1.17 Å, 2 Hg at 2.75 Å

* * *

Crystal structures (±0.05 eV/atom)

### HgH9C3SI3
Space group P2_1/c (No. 14), 68 atoms in the conventional cell
Cell: a = 8.445 Å, b = 14.871 Å, c = 11.592 Å, β = 128.41 °
Hg ×4 at 0.3220 0.5297 0.0674
H ×4 at 0.8150 0.2574 0.2720
H ×4 at 0.0591 0.3011 0.4174
H ×4 at 0.9390 0.2227 0.4590
H ×4 at 0.1075 0.4143 0.6306
H ×4 at 0.8948 0.4349 0.6261
H ×4 at 0.9941 0.3228 0.6554
H ×4 at 0.4926 0.2898 0.2749
H ×4 at 0.6573 0.2616 0.4673
H ×4 at 0.5219 0.3666 0.4060
C ×4 at 0.9162 0.2772 0.3874
C ×4 at 0.9668 0.3870 0.6006
C ×4 at 0.5957 0.3157 0.3867
S ×4 at 0.7992 0.3701 0.4055
I ×4 at 0.4018 0.3662 0.9980
I ×4 at 0.9615 0.5945 0.8267
I ×4 at 0.5227 0.5857 0.3485
Volume 285.2 Å³ per formula unit, formation energy -0.237 eV/atom

### HgH6C4N4O2
Space group P2_1/c (No. 14), 34 atoms in the conventional cell
Cell: a = 6.822 Å, b = 7.605 Å, c = 9.307 Å, β = 131.94 °
Hg ×2 at 0.5000 0.0000 0.5000
H ×4 at 0.7234 0.9559 0.0373
H ×4 at 0.8136 0.8150 0.2916
H ×4 at 0.0934 0.7220 0.5860
C ×4 at 0.9596 0.8862 0.2998
C ×4 at 0.2648 0.7863 0.6215
N ×4 at 0.2134 0.8824 0.4781
N ×4 at 0.9147 0.9702 0.1618
O ×4 at 0.4877 0.7687 0.7816
Volume 179.6 Å³ per formula unit, formation energy -0.182 eV/atom

### ZnHg2H14C4N6O13
Space group C2/c (No. 15), 160 atoms in the conventional cell
Cell: a = 17.052 Å, b = 6.629 Å, c = 15.871 Å, β = 94.40 °
Zn ×4 at 0.0000 0.0000 0.5000
Hg ×8 at 0.3388 0.1424 0.0861
H ×8 at 0.4545 0.6593 0.2519
H ×8 at 0.0808 0.2711 0.0933
H ×8 at 0.1341 0.0786 0.0934
H ×8 at 0.4877 0.4222 0.1624
H ×8 at 0.0154 0.7216 0.1229
H ×8 at 0.2173 0.8174 0.1496
H ×8 at 0.2109 0.9927 0.2126
C ×8 at 0.3916 0.8827 0.0518
C ×8 at 0.2805 0.4020 0.1104
N ×8 at 0.4243 0.7381 0.0339
N ×8 at 0.2484 0.5481 0.1284
N ×8 at 0.4019 0.9953 0.2813
O ×4 at 0.0000 0.0705 0.2500
O ×8 at 0.4044 0.3421 0.9419
O ×8 at 0.4824 0.3406 0.1105
O ×8 at 0.2092 0.9627 0.1531
O ×8 at 0.4439 0.9848 0.3505
O ×8 at 0.3748 0.8375 0.2477
O ×8 at 0.3891 0.1626 0.2480
Volume 447.2 Å³ per formula unit, formation energy -0.606 eV/atom

### HgH10C2S2O8
Space group P-1 (No. 2), 23 atoms in the conventional cell
Cell: a = 4.649 Å, b = 6.260 Å, c = 7.776 Å, α = 90.19 °, β = 91.20 °, γ = 95.12 °
Hg ×1 at 0.0000 0.0000 0.0000
H ×2 at 0.2124 0.3589 0.4268
H ×2 at 0.2114 0.0747 0.4047
H ×2 at 0.4844 0.2223 0.5347
H ×2 at 0.6489 0.3140 0.8795
H ×2 at 0.9579 0.3762 0.8075
C ×2 at 0.3456 0.2251 0.4206
S ×2 at 0.5644 0.2611 0.2406
O ×2 at 0.7276 0.0702 0.2339
O ×2 at 0.7470 0.4589 0.2657
O ×2 at 0.8111 0.2568 0.8242
O ×2 at 0.3729 0.2727 0.0880
Volume 225.4 Å³ per formula unit, formation energy -0.862 eV/atom